# Relaxed crystal structures (calculated, machine-learned potential, ±0.05 eV/atom)

PrRhGe
Space group Pnma (No. 62), 12 atoms in the conventional cell
Cell: a = 7.162 Å, b = 4.471 Å, c = 7.340 Å
Pr ×4 at 0.4831 0.7500 0.6950; neighbours 6 Rh at 2.95–3.34 Å, 6 Ge at 3.10–3.19 Å, 8 Pr at 3.64–5.01 Å
Ge ×4 at 0.3158 0.7500 0.0880; neighbours 4 Rh at 2.56–2.67 Å, 6 Pr at 3.10–3.19 Å
Rh ×4 at 0.6884 0.7500 0.0860; neighbours 4 Ge at 2.56–2.67 Å, 6 Pr at 2.95–3.34 Å
Volume 58.8 Å³ per formula unit, formation energy -0.959 eV/atom

---

Fe3O5F
Space group Cm (No. 8), 36 atoms in the conventional cell
Cell: a = 6.620 Å, b = 6.292 Å, c = 8.692 Å, β = 90.38 °
Fe ×2 at 0.0100 0.0000 0.6586; neighbours 5 O at 1.75–1.95 Å, 1 F at 1.98 Å
Fe ×2 at 0.9859 0.0000 0.3407; neighbours 5 O at 1.88–1.99 Å, 1 F at 2.09 Å
Fe ×2 at 0.9980 0.0000 0.9975; neighbours 4 O at 1.90–1.96 Å, 2 F at 2.00 Å
Fe ×2 at 0.5073 0.0000 0.5021; neighbours 6 O at 1.84–2.11 Å
Fe ×2 at 0.4747 0.0000 0.8328; neighbours 5 O at 1.84–1.95 Å, 1 F at 2.17 Å
Fe ×2 at 0.5280 0.0000 0.1661; neighbours 5 O at 1.91–1.97 Å, 1 F at 2.14 Å
O ×2 at 0.1881 0.0000 0.5114; neighbours 3 Fe at 1.75–2.11 Å
O ×2 at 0.1807 0.0000 0.8209; neighbours 3 Fe at 1.80–1.96 Å
O ×4 at 0.4957 0.8087 0.6672; neighbours 3 Fe at 1.88–1.95 Å
O ×4 at 0.5042 0.8068 0.3435; neighbours 3 Fe at 1.84–1.97 Å
O ×4 at 0.4974 0.8061 0.9900; neighbours 3 Fe at 1.84–1.97 Å
O ×2 at 0.8097 0.0000 0.5134; neighbours 3 Fe at 1.82–2.00 Å
O ×2 at 0.8158 0.0000 0.1662; neighbours 3 Fe at 1.88–1.91 Å
F ×2 at 0.2047 0.0000 0.1678; neighbours 3 Fe at 2.01–2.14 Å
F ×2 at 0.8027 0.0000 0.8212; neighbours 3 Fe at 1.98–2.17 Å
Volume 90.5 Å³ per formula unit, formation energy -1.516 eV/atom

---

Ba4Al
Space group C2/c (No. 15), 20 atoms in the conventional cell
Cell: a = 11.170 Å, b = 16.961 Å, c = 7.917 Å, β = 134.47 °
Ba ×8 at 0.2715 0.5427 0.1854; neighbours 2 Al at 3.53–3.61 Å, 11 Ba at 4.17–5.33 Å
Ba ×8 at 0.6598 0.2070 0.6384; neighbours 2 Al at 3.53–3.62 Å, 11 Ba at 4.14–5.33 Å
Al ×4 at 0.0000 0.1250 0.7500; neighbours 8 Ba at 3.53–3.62 Å
Volume 267.6 Å³ per formula unit, formation energy -0.007 eV/atom

---

Ca3Mn2Fe2O10
Space group Pc (No. 7), 34 atoms in the conventional cell
Cell: a = 5.475 Å, b = 5.277 Å, c = 15.145 Å, β = 109.89 °
Ca ×2 at 0.4237 0.7684 0.8892; neighbours 8 O at 2.25–2.82 Å
Ca ×2 at 0.5748 0.2575 0.6087; neighbours 8 O at 2.26–2.81 Å
Ca ×2 at 0.8803 0.7376 0.4039; neighbours 8 O at 2.33–2.80 Å
Mn ×2 at 0.0047 0.7578 0.0065; neighbours 6 O at 1.82–2.03 Å
Mn ×2 at 0.4976 0.2560 0.0065; neighbours 6 O at 1.84–2.07 Å
Fe ×2 at 0.8307 0.8087 0.7465; neighbours 4 O at 1.82–1.90 Å
Fe ×2 at 0.1780 0.3157 0.7477; neighbours 4 O at 1.83–1.89 Å
O ×2 at 0.7471 0.5138 0.0096; neighbours 2 Mn at 1.92 Å, 3 Ca at 2.36–2.46 Å
O ×2 at 0.2357 0.9990 0.4829; neighbours 2 Mn at 1.91 Å, 3 Ca at 2.35–2.55 Å
O ×2 at 0.2411 0.5152 0.9824; neighbours 2 Mn at 1.90–1.94 Å, 3 Ca at 2.34–2.46 Å
O ×2 at 0.7474 0.0025 0.5116; neighbours 2 Mn at 1.91 Å, 3 Ca at 2.41–2.44 Å
O ×2 at 0.8150 0.7419 0.8654; neighbours 1 Fe at 1.87 Å, 1 Mn at 2.03 Å, 3 Ca at 2.29–2.80 Å
O ×2 at 0.1884 0.2314 0.6319; neighbours 1 Mn at 1.82 Å, 1 Fe at 1.83 Å, 1 Ca at 2.26 Å
O ×2 at 0.5721 0.2705 0.1341; neighbours 1 Mn at 1.84 Å, 1 Fe at 1.85 Å, 2 Ca at 2.52–2.81 Å
O ×2 at 0.4272 0.7610 0.3633; neighbours 1 Fe at 1.86 Å, 1 Mn at 2.07 Å, 3 Ca at 2.35–2.82 Å
O ×2 at 0.1337 0.6602 0.7494; neighbours 2 Fe at 1.82 Å, 1 Ca at 2.25 Å
O ×2 at 0.8671 0.1672 0.7519; neighbours 2 Fe at 1.89 Å, 2 Ca at 2.27–2.33 Å
Volume 205.7 Å³ per formula unit, formation energy -2.284 eV/atom